Crystal structure (computed, from a machine-learned potential, ±1.2 kcal/mol per atom)

### CuH12P2N2O8F2
Space group C2/m (No. 12), 54 atoms in the conventional cell
Cell: a = 13.260 Å, b = 5.188 Å, c = 7.433 Å, β = 113.78 °
Cu ×2 at 0.0000 0.0000 0.5000; neighbours 6 O at 1.98–2.30 Å
P ×4 at 0.6331 0.0000 0.7189; neighbours 3 O at 1.50 Å, 1 F at 1.58 Å
H ×8 at 0.5269 0.3499 0.8563; neighbours 1 O at 0.97 Å
H ×8 at 0.8587 0.3420 0.6793; neighbours 1 N at 1.02 Å
H ×4 at 0.8670 0.5000 0.8831; neighbours 1 N at 1.03 Å
H ×4 at 0.7487 0.5000 0.6800; neighbours 1 N at 1.03 Å
N ×4 at 0.8331 0.5000 0.7310; neighbours 4 H at 1.02 Å
O ×4 at 0.5742 0.0000 0.8546; neighbours 1 P at 1.50 Å
O ×8 at 0.6197 0.7584 0.5975; neighbours 1 P at 1.51 Å, 1 Cu at 1.98 Å
O ×4 at 0.9824 0.0000 0.7950; neighbours 2 H at 0.97 Å, 1 Cu at 2.30 Å
F ×4 at 0.7601 0.0000 0.8574; neighbours 1 P at 1.58 Å
Volume 234.0 Å³ per formula unit, formation energy -860 kcal/mol

Crystal structures (±0.05 eV per atom)

Cu3H8P4N2O12F4
Space group P2_1/c (No. 14), 66 atoms in the conventional cell
Cell: a = 7.796 Å, b = 9.476 Å, c = 9.074 Å, β = 94.30 °
Cu ×4 at 0.8831 0.6409 0.3199
Cu ×2 at 0.0000 0.5000 0.0000
P ×4 at 0.3200 0.3222 0.9788
P ×4 at 0.1079 0.8078 0.1139
H ×4 at 0.3142 0.5060 0.2201
H ×4 at 0.3774 0.4593 0.3920
H ×4 at 0.4878 0.5856 0.3022
H ×4 at 0.2883 0.6143 0.3610
N ×4 at 0.3707 0.5423 0.3196
O ×4 at 0.0314 0.6621 0.1456
O ×4 at 0.2226 0.4339 0.0585
O ×4 at 0.0903 0.8389 0.9501
O ×4 at 0.3240 0.3444 0.8146
O ×4 at 0.2728 0.1728 0.0198
O ×4 at 0.0584 0.9194 0.2176
F ×4 at 0.5079 0.3441 0.0446
F ×4 at 0.3069 0.7876 0.1453
Volume 334.2 Å³ per formula unit, formation energy -56.13 eV per formula unit

Na2CuV2H4O6F6
Space group P2_1/c (No. 14), 42 atoms in the conventional cell
Cell: a = 8.117 Å, b = 5.301 Å, c = 10.074 Å, β = 90.49 °
Na ×4 at 0.4574 0.9483 0.6651
V ×4 at 0.7091 0.5518 0.4945
Cu ×2 at 0.0000 0.0000 0.5000
H ×4 at 0.8408 0.9490 0.7168
H ×4 at 0.0089 0.0734 0.7436
O ×4 at 0.8609 0.3690 0.5297
O ×4 at 0.7957 0.8282 0.4531
O ×4 at 0.9573 0.9375 0.6934
F ×4 at 0.5304 0.2821 0.5369
F ×4 at 0.6736 0.4292 0.3199
F ×4 at 0.6647 0.6506 0.6693
Volume 216.7 Å³ per formula unit, formation energy -45.23 eV per formula unit

CuH4O2F2
Space group C2/m (No. 12), 18 atoms in the conventional cell
Cell: a = 6.560 Å, b = 7.376 Å, c = 3.257 Å, β = 108.29 °
Cu ×2 at 0.5000 0.5000 0.0000
H ×8 at 0.6072 0.1620 0.2007
O ×4 at 0.5000 0.2387 0.0000
F ×4 at 0.2258 0.0000 0.5373
Volume 74.8 Å³ per formula unit, formation energy -12.51 eV per formula unit

CuHOF
Space group P2_1/c (No. 14), 16 atoms in the conventional cell
Cell: a = 5.047 Å, b = 6.349 Å, c = 5.273 Å, β = 113.31 °
Cu ×4 at 0.5095 0.3785 0.2422
H ×4 at 0.1116 0.1360 0.2530
O ×4 at 0.3238 0.3632 0.8374
F ×4 at 0.7638 0.3849 0.6280
Volume 38.8 Å³ per formula unit, formation energy -5.50 eV per formula unit